Relaxed crystal structure (calculated, ±0.7 kcal/mol per atom)

### RbGeSbO5
Space group Pna2_1 (No. 33), 64 atoms in the conventional cell
Cell: a = 13.321 Å, b = 6.675 Å, c = 10.741 Å
O ×4; neighbours 2 Sb at 1.95–1.97 Å, 2 Rb at 2.90–3.21 Å
O ×4; neighbours 2 Sb at 1.95 Å, 2 Rb at 2.78–3.29 Å
O ×4; neighbours 1 Ge at 1.75 Å, 1 Sb at 1.95 Å, 2 Rb at 2.76–3.15 Å
O ×4; neighbours 1 Ge at 1.75 Å, 1 Sb at 1.94 Å, 2 Rb at 2.94–3.52 Å
O ×4; neighbours 1 Ge at 1.74 Å, 1 Sb at 1.99 Å, 1 Rb at 2.98 Å
O ×4; neighbours 1 Ge at 1.74 Å, 1 Sb at 1.99 Å, 1 Rb at 3.29 Å
O ×4; neighbours 1 Ge at 1.74 Å, 1 Sb at 2.01 Å, 2 Rb at 2.94–3.04 Å
O ×4; neighbours 1 Ge at 1.73 Å, 1 Sb at 1.97 Å, 2 Rb at 2.75–3.10 Å
O ×4; neighbours 1 Ge at 1.74 Å, 1 Sb at 1.95 Å, 2 Rb at 2.75–3.05 Å
O ×4; neighbours 1 Ge at 1.74 Å, 1 Sb at 2.00 Å, 2 Rb at 2.73–3.24 Å
Ge ×4; neighbours 4 O at 1.74 Å
Ge ×4; neighbours 4 O at 1.73 Å
Rb ×4; neighbours 9 O at 2.75–3.24 Å
Rb ×4; neighbours 9 O at 2.73–3.52 Å
Sb ×4; neighbours 6 O at 1.94–2.00 Å
Sb ×4; neighbours 6 O at 1.95–2.01 Å
Volume 119.4 Å³ per formula unit, formation energy -361 kcal/mol

---

Relaxed crystal structures

LiVPO4
Space group Pbca (No. 61), 56 atoms in the conventional cell
Cell: a = 5.820 Å, b = 7.248 Å, c = 14.130 Å
Li ×8 at 0.7238 0.6752 0.7143; neighbours 4 O at 1.95–2.06 Å
V ×8 at 0.8805 0.6962 0.0239; neighbours 6 O at 2.05–2.31 Å
P ×8 at 0.3889 0.5550 0.1316; neighbours 4 O at 1.50–1.58 Å
O ×8 at 0.2945 0.4441 0.5491; neighbours 1 P at 1.58 Å, 3 V at 2.16–2.31 Å
O ×8 at 0.7848 0.5857 0.2729; neighbours 1 P at 1.50 Å, 2 Li at 1.95–2.06 Å
O ×8 at 0.9846 0.6284 0.6292; neighbours 1 P at 1.52 Å, 1 Li at 1.97 Å, 1 V at 2.05 Å
O ×8 at 0.5574 0.7129 0.1015; neighbours 1 P at 1.57 Å, 1 Li at 2.03 Å, 2 V at 2.15–2.18 Å
Volume 74.5 Å³ per formula unit, formation energy -401 kcal/mol

K2PbS2O8
Space group P1 (No. 1), 13 atoms in the conventional cell
Cell: a = 5.485 Å, b = 5.502 Å, c = 7.314 Å, α = 89.87 °, β = 89.97 °, γ = 60.10 °
K ×1 at 0.6637 0.6280 0.1366; neighbours 10 O at 2.60–3.15 Å
K ×1 at 0.3309 0.2942 0.8634; neighbours 10 O at 2.60–3.16 Å
Pb ×1 at 0.9758 0.9581 0.4999; neighbours 8 O at 2.62–2.93 Å
S ×1 at 0.6682 0.6296 0.6911; neighbours 4 O at 1.47–1.48 Å
S ×1 at 0.3356 0.2941 0.3090; neighbours 4 O at 1.47–1.48 Å
O ×1 at 0.3706 0.7730 0.7499; neighbours 1 S at 1.48 Å, 1 Pb at 2.62 Å, 3 K at 2.87–3.15 Å
O ×1 at 0.6198 0.1481 0.2252; neighbours 1 S at 1.48 Å, 1 Pb at 2.63 Å, 3 K at 2.83–2.98 Å
O ×1 at 0.6914 0.6368 0.4915; neighbours 1 S at 1.47 Å, 1 K at 2.60 Å, 1 Pb at 2.88 Å
O ×1 at 0.1839 0.5850 0.2374; neighbours 1 S at 1.48 Å, 1 Pb at 2.62 Å, 3 K at 2.84–3.07 Å
O ×1 at 0.3616 0.2946 0.5085; neighbours 1 S at 1.47 Å, 1 K at 2.60 Å, 1 Pb at 2.93 Å
O ×1 at 0.1825 0.1487 0.2520; neighbours 1 S at 1.48 Å, 1 Pb at 2.62 Å, 3 K at 2.88–3.16 Å
O ×1 at 0.8073 0.7732 0.7768; neighbours 1 S at 1.48 Å, 1 Pb at 2.63 Å, 3 K at 2.83–2.97 Å
O ×1 at 0.8086 0.3365 0.7586; neighbours 1 S at 1.48 Å, 1 Pb at 2.62 Å, 3 K at 2.85–3.10 Å
Volume 191.3 Å³ per formula unit, formation energy -566 kcal/mol